## Ni2R3 (P-3m1), R = Al, Ga and In (calculated, machine-learned potential, ±5 kJ/mol per atom)

{"compound": "Ni2Al3", "a (Å)": "4.018", "c (Å)": "4.879", "formation energy from the elements (kJ/mol)": "-298"}
{"compound": "Ni2Ga3", "a (Å)": "4.031", "c (Å)": "4.860", "formation energy from the elements (kJ/mol)": "-228"}
{"compound": "Ni2In3", "a (Å)": "4.354", "c (Å)": "5.257", "formation energy from the elements (kJ/mol)": "-126"}

* * *

## Volume per formula unit in Å³ of ANi2X2, I4/mmm (±2%)

A \ X,Si,Ge,Sn
La,81.2,85.9,
Ce,77.4,83.3,
Pr,78.2,83.0,99.4
Nd,77.5,82.3,98.9
Sm,76.1,81.1,97.9
Eu,76.6,84.3,
Gd,75.2,80.2,
Tb,74.3,79.4,
Dy,73.8,79.0,
Ho,73.4,78.6,
Er,72.9,78.1,
Tm,72.6,77.8,
Yb,72.9,79.4,
Lu,71.8,77.0,

* * *

## RNi5 (P6/mmm), R = Tb, Dy, Ho, Er, Tm, Yb and Lu (±1.2 kcal/mol per atom)

compound: TbNi5, DyNi5, HoNi5, ErNi5, TmNi5, YbNi5, LuNi5
a (Å): 4.866, 4.853, 4.844, 4.835, 4.827, 4.825, 4.810
c (Å): 3.938, 3.939, 3.937, 3.936, 3.935, 3.936, 3.932
volume per formula unit (Å³): 80.7, 80.3, 80.0, 79.7, 79.4, 79.4, 78.8
formation energy from the elements (kcal/mol): -42, -43, -43, -43, -43, -27, -43

* * *

## Ni3R (I4/mmm), R = Cu, Ag and Au

compound,a (Å),c (Å),volume per formula unit (Å³),formation energy (kcal/mol)
Ni3Cu,3.517,7.022,43.4,3
Ni3Ag,3.658,7.300,48.8,19
Ni3Au,3.662,7.313,49.0,3

* * *

## J2Ni17 (P6_3/mmc), J = Nd, Sm, Eu, Gd, Tb, Dy, Ho and Tm

| compound | a (Å) | c (Å) | volume per formula unit (Å³) | J–Ni distance (Å) | formation energy from the elements (kcal/mol) |
| --- | --- | --- | --- | --- | --- |
| Nd2Ni17 | 8.307 | 8.028 | 239.9 | 2.84 | −73 |
| Sm2Ni17 | 8.281 | 8.011 | 237.9 | 2.83 | −76 |
| Eu2Ni17 | 8.283 | 8.011 | 238.0 | 2.83 | −31 |
| Gd2Ni17 | 8.265 | 7.998 | 236.6 | 2.82 | −78 |
| Tb2Ni17 | 8.249 | 7.989 | 235.4 | 2.82 | −80 |
| Dy2Ni17 | 8.239 | 7.983 | 234.6 | 2.81 | −81 |
| Ho2Ni17 | 8.229 | 7.980 | 234.0 | 2.81 | −82 |
| Tm2Ni17 | 8.213 | 7.969 | 232.7 | 2.80 | −82 |

* * *

## Crystal structure (±0.05 eV per atom)

BaMgNi3V2H2O10
Space group Cm (No. 8), 38 atoms in the conventional cell
Cell: a = 10.200 Å, b = 5.998 Å, c = 7.948 Å, β = 116.37 °
Ba ×2 at 0.9718 0.0000 0.4902; neighbours 9 O at 2.67–3.02 Å
Mg ×2 at 0.9752 0.5000 0.9948; neighbours 6 O at 2.04–2.24 Å
V ×2 at 0.5758 0.0000 0.3346; neighbours 5 O at 1.66–2.08 Å
V ×2 at 0.4151 0.0000 0.6705; neighbours 4 O at 1.72–1.87 Å
Ni ×4 at 0.7329 0.2284 0.0223; neighbours 5 O at 1.93–2.15 Å
Ni ×2 at 0.4926 0.5000 0.0126; neighbours 6 O at 1.92–2.25 Å
H ×2 at 0.2734 0.0000 0.2648; neighbours 1 O at 0.98 Å
H ×2 at 0.7451 0.0000 0.7505; neighbours 1 O at 0.98 Å
O ×4 at 0.9660 0.2617 0.1783; neighbours 1 V at 1.90 Å, 1 Mg at 2.07 Å, 2 Ni at 2.14 Å, 1 Ba at 2.91 Å
O ×2 at 0.1913 0.5000 0.1814; neighbours 2 Ni at 2.03 Å, 1 V at 2.04 Å, 1 Mg at 2.04 Å, 1 Ba at 2.82 Å
O ×4 at 0.0184 0.7337 0.8297; neighbours 1 V at 1.87 Å, 2 Ni at 2.04–2.25 Å, 1 Mg at 2.10 Å, 1 Ba at 2.99 Å
O ×2 at 0.2694 0.0000 0.7246; neighbours 1 V at 1.72 Å, 1 Mg at 2.24 Å, 1 Ba at 2.77 Å
O ×2 at 0.4354 0.0000 0.4599; neighbours 2 V at 1.78–2.08 Å, 2 Ba at 3.02 Å
O ×2 at 0.7280 0.0000 0.5360; neighbours 1 V at 1.66 Å, 1 Ba at 2.67 Å
O ×2 at 0.2037 0.0000 0.1315; neighbours 1 H at 0.98 Å, 3 Ni at 1.93 Å
O ×2 at 0.7828 0.0000 0.8872; neighbours 1 H at 0.98 Å, 3 Ni at 1.92–1.94 Å
Volume 217.8 Å³ per formula unit, formation energy -35.90 eV per formula unit

* * *

## Polymorphs of BaMgNi4O8 (±7 meV/atom)

A) Cm, 164.0 Å³ per formula unit, relative energy 0 meV/atom
   Ba: 6 O at 2.47–2.56 Å
   Mg: 4 O at 2.02–2.08 Å
   Ni: 6 O at 1.84–2.22 Å
   O: 3 Ni at 1.84–2.22 Å, 0 to 1 Mg at 2.02–2.08 Å, 0 to 1 Ba at 2.47–2.56 Å

B) P-1, 159.1 Å³ per formula unit, relative energy 15 meV/atom
   Ba: 6 O at 2.46–2.49 Å
   Mg: 6 O at 2.16–2.33 Å
   Ni: 6 O at 1.84–2.21 Å
   O: 3 Ni at 1.84–2.21 Å, 0 to 1 Mg at 2.16–2.33 Å, 0 to 1 Ba at 2.46–2.49 Å

* * *

## Polymorphs of BaCaNi3V2H2O10

1) P1, 211.4 Å³ per formula unit, relative energy 0 meV/atom
   Ba: 9 O at 2.54–3.28 Å
   Ca: 5 O at 2.18–2.39 Å
   V: 4 to 5 O at 1.77–2.71 Å
   Ni: 6 O at 1.98–2.26 Å
   H: 1 O at 0.97 Å
   O: 0 to 2 V at 1.77–2.71 Å, 0 to 3 Ni at 1.98–2.26 Å, 0 to 1 Ca at 2.18–2.39 Å, 0 to 2 Ba at 2.54–3.28 Å, 0 to 1 H at 0.97 Å
2) P1, 239.8 Å³ per formula unit, relative energy 19 meV/atom
   Ba: 8 O at 2.65–3.36 Å
   Ca: 6 O at 2.32–2.57 Å
   V: 4 O at 1.65–1.77 Å, 0 to 1 Ni at 2.53 Å
   Ni: 4 O at 1.86–2.28 Å, 0 to 1 V at 2.53 Å
   H: 1 O at 0.98 Å
   O: 0 to 1 V at 1.65–1.77 Å, 0 to 3 Ni at 1.86–2.28 Å, 0 to 1 Ba at 2.65–3.36 Å, 0 to 1 Ca at 2.32–2.57 Å, 0 to 1 H at 0.98 Å

* * *

## Polymorphs of BaNiO3

a) Pm-3m, 59.9 Å³ per formula unit, relative energy 307 meV/atom; a = 3.913 Å
   Ba (0.000, 0.000, 0.000): 12 O at 2.77 Å
   Ni (0.500, 0.500, 0.500): 6 O at 1.96 Å
   O (0.000, 0.500, 0.500): 2 Ni at 1.96 Å, 4 Ba at 2.77 Å
b) P6_3/mmc, 65.1 Å³ per formula unit, relative energy 0 meV/atom; a = 5.611 Å, c = 4.778 Å
   Ba (0.667, 0.333, 0.250): 12 O at 2.81–2.99 Å
   Ni (0.000, 0.000, 0.500): 6 O at 1.87 Å
   O (0.851, 0.703, 0.750): 2 Ni at 1.87 Å, 4 Ba at 2.81–2.99 Å

* * *

## Crystal structure (±3 kJ/mol per atom)

### BaNiO3
Space group Pm-3m (No. 221), 5 atoms in the conventional cell
Cell: a = 3.913 Å
Ba ×1 at 0.0000 0.0000 0.0000
Ni ×1 at 0.5000 0.5000 0.5000
O ×3 at 0.0000 0.5000 0.5000
Volume 59.9 Å³ per formula unit, formation energy -792 kJ/mol
Same arrangement of atoms: PaTaO3, LiLaO3, CsIrO3, LuGaO3